Reactions of PbO2 with oxides of the 3d metals (calculated, machine-learned potential, ±1.9 kcal/mol)

| element | reaction | reaction energy per formula unit formed (kcal/mol) |
| --- | --- | --- |
| Mn | MnO + PbO2 → PbMnO3 | -19 |
| Co | CoO + PbO2 → CoPbO3 | -3 |
| Ni | NiO + PbO2 → NiPbO3 | -5 |
| Zn | ZnO + PbO2 → ZnPbO3 | 1 |

Reactions of RuO2 with oxides of the alkaline earth metals

{"element": "Ca", "reaction": "CaO + RuO2 ⟶ CaRuO3", "energy per formula unit of product (kcal/mol)": "-4"}
{"element": "Sr", "reaction": "SrO + RuO2 ⟶ SrRuO3", "energy per formula unit of product (kcal/mol)": "-12"}
{"element": "Ba", "reaction": "BaO + RuO2 ⟶ BaRuO3", "energy per formula unit of product (kcal/mol)": "-24"}

Reactions of SbF3 with fluorides of the alkaline earth metals (±0.05 eV)

| element | reaction | energy per formula unit of product (eV) |
| --- | --- | --- |
| Ca | CaF2 + SbF3 ⟶ CaSbF5 | 0.16 |
| Sr | SrF2 + SbF3 ⟶ SrSbF5 | -0.14 |
| Ba | BaF2 + SbF3 ⟶ BaSbF5 | -0.36 |

Reactions of Sb2O5 with oxides of the alkaline earth metals (±18 kJ/mol)

- Ca: reaction 2 CaO + Sb2O5 → Ca2Sb2O7, reaction energy per formula unit formed -322 kJ/mol
- Sr: reaction 2 SrO + Sb2O5 → Sr2Sb2O7, reaction energy per formula unit formed -382 kJ/mol
- Ba: reaction 2 BaO + Sb2O5 → Ba2Sb2O7, reaction energy per formula unit formed -363 kJ/mol